## Mixtures of solids and their lowest-energy products at 0 K (calculated)

TcF4 + PdF2: no products of lower energy found

AsCl3 + SiCl4: no products of lower energy found

AcCl3 + AsCl5: no products of lower energy found

CaI2 + PmI3: no products of lower energy found

MgF2 + TlF3: no products of lower energy found

3 KCl + ScCl3 → K3ScCl6
Formation energies (kcal/mol): KCl -104.4; ScCl3 -227.3; K3ScCl6 -553.9.
ΔE = 1×(-553.9) − 3×(-104.4) − 1×(-227.3) ≈ -13 ± 1.7 kcal/mol

TcF4 + LiF: no products of lower energy found

PtO2 + 2 Cd → Pt + 2 CdO
Formation energies (eV): PtO2 -1.716; Cd 0.000; Pt 0.000; CdO -2.662.
ΔE = 1×(0.000) + 2×(-2.662) − 1×(-1.716) − 2×(0.000) ≈ -3.61 ± 0.1 eV

SbF3 + Ir: no products of lower energy found

3 TcF4 + 4 Cr -> 3 Tc + 4 CrF3   -17.09 ± 0.4 eV
AcI3 + TcI4: no products of lower energy found
PbBr2 + RuBr3: no products of lower energy found
Sb2O3 + 2 Fe -> 2 Sb + Fe2O3   -1.20 ± 0.14 eV
Lu2Se3 + U: no products of lower energy found
Tm2O3 + MgO: no products of lower energy found
WS2 + Y2S3: no products of lower energy found
PI3 + NbI5: no products of lower energy found
3 OsCl4 + 4 Tm -> 3 Os + 4 TmCl3   -34.09 ± 0.4 eV
3 TiI4 + 4 Lu -> 3 Ti + 4 LuI3   -11.06 ± 0.4 eV